Crystal structures (calculated, ±3 kJ/mol per atom)

### MgNi4O8
Space group Cm (No. 8), 26 atoms in the conventional cell
Cell: a = 14.627 Å, b = 2.777 Å, c = 10.016 Å, β = 129.61 °
Mg ×2 at 0.0008 0.0000 0.5512
Ni ×2 at 0.1556 0.0000 0.5067
Ni ×2 at 0.8728 0.5000 0.2114
Ni ×2 at 0.2143 0.5000 0.8919
Ni ×2 at 0.7932 0.0000 0.4412
O ×2 at 0.9089 0.5000 0.5701
O ×2 at 0.1732 0.0000 0.7394
O ×2 at 0.8474 0.0000 0.3076
O ×2 at 0.0407 0.5000 0.4322
O ×2 at 0.2636 0.5000 0.5923
O ×2 at 0.8914 0.0000 0.1073
O ×2 at 0.6852 0.5000 0.3295
O ×2 at 0.7173 0.5000 0.0174
Volume 156.7 Å³ per formula unit, formation energy -1344 kJ/mol

### MgNi4O8
Space group C2/m (No. 12), 26 atoms in the conventional cell
Cell: a = 14.959 Å, b = 2.768 Å, c = 8.547 Å, β = 121.94 °
Mg ×2 at 0.5000 0.0000 0.0000
Ni ×4 at 0.3265 0.5000 0.9883
Ni ×4 at 0.6621 0.0000 0.3570
O ×4 at 0.5815 0.0000 0.8804
O ×4 at 0.3841 0.5000 0.8289
O ×4 at 0.2303 0.0000 0.8653
O ×4 at 0.1808 0.0000 0.5135
Volume 150.2 Å³ per formula unit, formation energy -1358 kJ/mol

* * *

Crystal structures (±0.03 eV/atom)

MgNi2O5
Space group Cmcm (No. 63), 32 atoms in the conventional cell
Cell: a = 3.794 Å, b = 10.541 Å, c = 10.366 Å
Mg ×4 at 0.5000 0.3997 0.2500; neighbours 6 O at 1.95–2.13 Å
Ni ×8 at 0.0000 0.2589 0.0976; neighbours 5 O at 1.89–1.98 Å
O ×4 at 0.5000 0.1425 0.7500; neighbours 2 Ni at 1.89 Å, 2 Mg at 1.95 Å
O ×8 at 0.0000 0.2063 0.5792; neighbours 3 Ni at 1.91–1.94 Å, 1 Mg at 2.09 Å
O ×8 at 0.0000 0.0916 0.1852; neighbours 1 O at 1.34 Å, 1 Ni at 1.98 Å, 1 Mg at 2.13 Å
Volume 103.6 Å³ per formula unit, formation energy −1.188 eV/atom

---

MgNi2O4
Space group Imma (No. 74), 28 atoms in the conventional cell
Cell: a = 5.743 Å, b = 5.927 Å, c = 8.016 Å
Mg ×4 at 0.5000 0.0000 0.5000; neighbours 6 O at 2.00–2.06 Å
Ni ×4 at 0.0000 0.7500 0.3807; neighbours 4 O at 1.87–1.97 Å
Ni ×4 at 0.2500 0.7500 0.7500; neighbours 6 O at 1.88–1.92 Å
O ×8 at 0.2335 0.7500 0.9844; neighbours 2 Ni at 1.87 Å, 2 Mg at 2.00 Å
O ×8 at 0.0000 0.5361 0.7450; neighbours 3 Ni at 1.92–1.97 Å, 1 Mg at 2.06 Å
Volume 68.2 Å³ per formula unit, formation energy −1.555 eV/atom

---

MgNi2O4
Space group Ama2 (No. 40), 28 atoms in the conventional cell
Cell: a = 9.177 Å, b = 9.363 Å, c = 2.880 Å
Mg ×4 at 0.2500 0.8965 0.5107; neighbours 8 O at 2.00–2.49 Å
Ni ×8 at 0.5698 0.8636 0.9941; neighbours 6 O at 1.86–2.15 Å
O ×8 at 0.8873 0.7246 0.4683; neighbours 3 Ni at 1.87–2.03 Å, 2 Mg at 2.15–2.31 Å
O ×4 at 0.7500 0.9550 0.0137; neighbours 2 Ni at 1.86 Å, 2 Mg at 2.00 Å
O ×4 at 0.5000 0.5000 0.0499; neighbours 4 Ni at 1.92–2.15 Å, 2 Mg at 2.49 Å
Volume 61.9 Å³ per formula unit, formation energy −1.575 eV/atom

---

MgNi2O4
Space group Cm (No. 8), 112 atoms in the conventional cell
Cell: a = 10.010 Å, b = 5.768 Å, c = 19.264 Å, β = 101.05 °
Mg ×2 at 0.8482 0.5000 0.0271; neighbours 4 O at 1.93–1.99 Å
Mg ×2 at 0.8726 0.0000 0.1250; neighbours 6 O at 2.01–2.04 Å
Mg ×2 at 0.1112 0.0000 0.2809; neighbours 4 O at 1.94–2.01 Å
Mg ×2 at 0.1350 0.5000 0.3746; neighbours 6 O at 1.99–2.06 Å
Mg ×2 at 0.8742 0.5000 0.6251; neighbours 6 O at 2.01–2.06 Å
Mg ×2 at 0.0035 0.5000 0.4992; neighbours 6 O at 2.00–2.08 Å
Mg ×2 at 0.1183 0.0000 0.8753; neighbours 6 O at 2.01–2.05 Å
Mg ×2 at 0.2490 0.0000 0.7505; neighbours 6 O at 2.00–2.07 Å
Ni ×4 at 0.6212 0.2512 0.1248; neighbours 6 O at 1.89–2.04 Å
Ni ×2 at 0.7525 0.0000 0.2498; neighbours 6 O at 1.87–2.07 Å
Ni ×2 at 0.8512 0.0000 0.5336; neighbours 4 O at 1.87–1.96 Å
Ni ×4 at 0.8851 0.7528 0.3739; neighbours 6 O at 1.87–1.93 Å
Ni ×2 at 0.8992 0.5000 0.2185; neighbours 4 O at 1.85–1.92 Å
Ni ×2 at 0.0963 0.5000 0.7818; neighbours 4 O at 1.85–1.91 Å
Ni ×4 at 0.1244 0.2498 0.6252; neighbours 6 O at 1.88–1.93 Å
Ni ×2 at 0.1575 0.0000 0.4679; neighbours 4 O at 1.89–1.99 Å
Ni ×4 at 0.3688 0.2514 0.8755; neighbours 6 O at 1.88–2.06 Å
Ni ×2 at 0.8989 0.0000 0.7182; neighbours 4 O at 1.88–1.98 Å
Ni ×2 at 0.9962 0.0000 0.0015; neighbours 6 O at 1.87 Å
Ni ×2 at 0.1442 0.5000 0.9708; neighbours 4 O at 1.93–1.95 Å
O ×4 at 0.9505 0.2245 0.0633; neighbours 2 Ni at 1.87–1.89 Å, 2 Mg at 1.95–2.01 Å
O ×2 at 0.0676 0.0000 0.1772; neighbours 2 Ni at 1.89 Å, 2 Mg at 1.96–2.02 Å
O ×2 at 0.6712 0.5000 0.0593; neighbours 3 Ni at 1.89–2.04 Å, 1 Mg at 1.99 Å
O ×2 at 0.0615 0.5000 0.1863; neighbours 4 Ni at 1.85–2.06 Å
O ×4 at 0.7140 0.2235 0.3136; neighbours 2 Ni at 1.87 Å, 2 Mg at 1.94–2.01 Å
O ×4 at 0.7936 0.2297 0.1865; neighbours 3 Ni at 1.90–1.92 Å, 1 Mg at 2.04 Å
O ×2 at 0.8324 0.0000 0.4305; neighbours 3 Ni at 1.93–1.96 Å, 1 Mg at 2.06 Å
O ×2 at 0.6754 0.0000 0.0731; neighbours 3 Ni at 1.90–1.94 Å, 1 Mg at 2.03 Å
O ×2 at 0.9382 0.0000 0.3192; neighbours 3 Ni at 1.91–2.07 Å, 1 Mg at 2.01 Å
O ×4 at 0.9510 0.7335 0.5661; neighbours 2 Ni at 1.87 Å, 2 Mg at 2.00 Å
O ×2 at 0.8234 0.5000 0.4250; neighbours 3 Ni at 1.93–1.99 Å, 1 Mg at 2.08 Å
O ×4 at 0.0572 0.7348 0.4317; neighbours 2 Ni at 1.87–1.89 Å, 2 Mg at 1.99–2.02 Å
O ×2 at 0.0713 0.5000 0.6807; neighbours 3 Ni at 1.91–1.93 Å, 1 Mg at 2.06 Å
O ×2 at 0.9370 0.5000 0.3192; neighbours 3 Ni at 1.90–1.93 Å, 1 Mg at 2.06 Å
O ×2 at 0.1828 0.5000 0.5719; neighbours 3 Ni at 1.93–1.96 Å, 1 Mg at 2.05 Å
O ×2 at 0.0667 0.0000 0.6784; neighbours 3 Ni at 1.92–1.98 Å, 1 Mg at 2.07 Å
O ×4 at 0.1944 0.2381 0.8173; neighbours 2 Ni at 1.86–1.89 Å, 2 Mg at 2.01–2.03 Å
O ×4 at 0.2974 0.2353 0.6834; neighbours 2 Ni at 1.88 Å, 2 Mg at 2.00 Å
O ×2 at 0.3138 0.0000 0.9253; neighbours 2 Ni at 1.88 Å, 2 Mg at 1.93–2.01 Å
O ×2 at 0.1765 0.0000 0.5702; neighbours 3 Ni at 1.92–1.94 Å, 1 Mg at 2.06 Å
O ×2 at 0.9368 0.5000 0.8172; neighbours 3 Ni at 1.85–2.03 Å, 1 Mg at 2.06 Å
O ×2 at 0.3218 0.5000 0.9436; neighbours 4 Ni at 1.88–2.06 Å
O ×4 at 0.0400 0.2264 0.9392; neighbours 3 Ni at 1.88–1.93 Å, 1 Mg at 2.05 Å
O ×2 at 0.9215 0.0000 0.8225; neighbours 3 Ni at 1.89–1.98 Å, 1 Mg at 2.04 Å
Volume 68.2 Å³ per formula unit, formation energy −1.582 eV/atom

---

MgNi2O4
Space group I4_1/a (No. 88), 28 atoms in the conventional cell, origin choice 2
Cell: a = 5.860 Å, c = 7.996 Å
Mg ×4 at 0.5000 0.2500 0.3750; neighbours 4 O at 1.96 Å
Ni ×8 at 0.7500 0.7500 0.2500; neighbours 6 O at 1.88–2.10 Å
O ×16 at 0.7725 0.7757 0.4847; neighbours 3 Ni at 1.88–2.10 Å, 1 Mg at 1.96 Å
Volume 68.6 Å³ per formula unit, formation energy −1.624 eV/atom

---

MgNi2O4
Space group C2/m (No. 12), 14 atoms in the conventional cell
Cell: a = 5.249 Å, b = 2.766 Å, c = 9.308 Å, β = 96.18 °
Mg ×2 at 0.0000 0.0000 0.5000; neighbours 6 O at 2.07 Å
Ni ×4 at 0.5312 0.5000 0.2253; neighbours 5 O at 1.85–1.99 Å
O ×4 at 0.6559 0.0000 0.3694; neighbours 2 Ni at 1.99 Å, 3 Mg at 2.07 Å
O ×4 at 0.6476 0.0000 0.8702; neighbours 3 Ni at 1.85–1.99 Å
Volume 67.2 Å³ per formula unit, formation energy −1.378 eV/atom